## Crystal structures (calculated, machine-learned potential, ±0.05 eV/atom)

### Ca2Al4H14Si8O31
Space group P1 (No. 1), 59 atoms in the conventional cell
Cell: a = 8.721 Å, b = 8.949 Å, c = 9.660 Å, α = 84.39 °, β = 79.45 °, γ = 89.93 °
Ca ×1 at 0.9140 0.8406 0.2233; neighbours 7 O at 2.25–3.10 Å
Ca ×1 at 0.8590 0.1714 0.8646; neighbours 5 O at 2.19–2.76 Å
Al ×1 at 0.6828 0.4941 0.0760; neighbours 4 O at 1.71–1.81 Å
Al ×1 at 0.6774 0.7769 0.5153; neighbours 4 O at 1.76–1.83 Å
Al ×1 at 0.3952 0.5730 0.8936; neighbours 5 O at 1.77–2.05 Å
Al ×1 at 0.2427 0.3745 0.4749; neighbours 3 O at 1.70–1.86 Å
Si ×1 at 0.9983 0.2404 0.4868; neighbours 3 O at 1.57–1.76 Å
Si ×1 at 0.1595 0.6140 0.6907; neighbours 4 O at 1.57–1.74 Å, 1 Si at 2.58 Å
Si ×1 at 0.4012 0.1040 0.6308; neighbours 1 H at 1.45 Å, 3 O at 1.58–1.71 Å
Si ×1 at 0.4471 0.3080 0.8661; neighbours 1 H at 1.49 Å, 3 O at 1.61 Å
Si ×1 at 0.3638 0.6065 0.1951; neighbours 1 H at 1.47 Å, 3 O at 1.57–1.64 Å
Si ×1 at 0.4874 0.8407 0.3619; neighbours 4 O at 1.60–1.63 Å
Si ×1 at 0.9145 0.3829 0.1790; neighbours 5 O at 1.63–1.85 Å
Si ×1 at 0.9260 0.7714 0.6342; neighbours 5 O at 1.66–1.81 Å, 1 Si at 2.58 Å
H ×1 at 0.9274 0.9067 0.9529; neighbours 1 O at 0.97 Å
H ×1 at 0.8842 0.5355 0.8080; neighbours 1 O at 1.01 Å
H ×1 at 0.7829 0.3459 0.4136; neighbours 1 O at 0.97 Å
H ×1 at 0.4257 0.1838 0.4063; neighbours 1 O at 0.98 Å
H ×1 at 0.2334 0.6518 0.1233; neighbours 1 Si at 1.47 Å
H ×1 at 0.5475 0.0277 0.5907; neighbours 1 Si at 1.45 Å
H ×1 at 0.5466 0.2110 0.9465; neighbours 1 Si at 1.49 Å
H ×1 at 0.3140 0.8393 0.8284; neighbours 1 O at 0.98 Å
H ×1 at 0.1661 0.3283 0.0808; neighbours 1 O at 1.02 Å
H ×1 at 0.2327 0.9177 0.6048; neighbours 1 O at 0.98 Å
H ×1 at 0.2836 0.9935 0.3408; neighbours 1 O at 0.97 Å
H ×1 at 0.6374 0.7692 0.7800; neighbours 1 O at 1.01 Å
H ×1 at 0.0372 0.9618 0.7061; neighbours 1 O at 0.97 Å
H ×1 at 0.0933 0.1313 0.2367; neighbours 1 O at 1.00 Å
O ×1 at 0.3916 0.2004 0.7600; neighbours 2 Si at 1.58–1.61 Å
O ×1 at 0.8926 0.3444 0.3725; neighbours 1 H at 0.97 Å, 2 Si at 1.76–1.84 Å
O ×1 at 0.9567 0.6076 0.7384; neighbours 1 H at 1.01 Å, 2 Si at 1.74 Å
O ×1 at 0.8822 0.7507 0.4769; neighbours 1 Si at 1.66 Å, 1 Al at 1.78 Å, 1 Ca at 2.47 Å
O ×1 at 0.9347 0.5743 0.1729; neighbours 1 O at 1.50 Å, 1 Si at 1.72 Å, 1 Ca at 2.48 Å
O ×1 at 0.4932 0.5409 0.0714; neighbours 1 Si at 1.64 Å, 2 Al at 1.71–2.05 Å
O ×1 at 0.6714 0.8865 0.3458; neighbours 1 Si at 1.63 Å, 1 Al at 1.83 Å, 1 Ca at 2.29 Å
O ×1 at 0.7268 0.3541 0.1987; neighbours 1 Si at 1.63 Å, 1 Al at 1.73 Å
O ×1 at 0.9325 0.9195 0.7238; neighbours 1 H at 0.97 Å, 1 Si at 1.66 Å, 1 Ca at 2.76 Å
O ×1 at 0.9380 0.3725 0.9864; neighbours 1 O at 1.51 Å, 1 Si at 1.85 Å, 1 Ca at 2.41 Å
O ×1 at 0.7987 0.4232 0.9232; neighbours 1 O at 1.51 Å, 1 Al at 1.80 Å, 1 Ca at 2.41 Å
O ×1 at 0.7155 0.7688 0.6885; neighbours 1 H at 1.01 Å, 1 Al at 1.76 Å, 1 Si at 1.81 Å
O ×1 at 0.4010 0.2374 0.4913; neighbours 1 H at 0.98 Å, 1 Si at 1.71 Å, 1 Al at 1.86 Å
O ×1 at 0.5370 0.4617 0.7934; neighbours 1 Si at 1.62 Å, 1 Al at 1.79 Å
O ×1 at 0.9214 0.9834 0.0175; neighbours 1 H at 0.97 Å, 2 Ca at 2.25 Å
O ×1 at 0.3156 0.4832 0.3229; neighbours 1 Si at 1.57 Å, 1 Al at 1.70 Å
O ×1 at 0.4801 0.7371 0.5118; neighbours 1 Si at 1.63 Å, 1 Al at 1.76 Å
O ×1 at 0.3869 0.9948 0.3657; neighbours 1 H at 0.97 Å, 1 Si at 1.63 Å
O ×1 at 0.4897 0.7564 0.8953; neighbours 1 O at 1.46 Å, 1 Al at 1.84 Å
O ×1 at 0.4051 0.8876 0.8513; neighbours 1 H at 0.98 Å, 1 O at 1.46 Å
O ×1 at 0.9875 0.0642 0.4295; neighbours 1 O at 1.47 Å, 1 Si at 1.73 Å, 1 Ca at 3.10 Å
O ×1 at 0.2173 0.4650 0.6252; neighbours 1 Si at 1.57 Å, 1 Al at 1.71 Å
O ×1 at 0.2408 0.0078 0.6539; neighbours 1 H at 0.98 Å, 1 Si at 1.61 Å
O ×1 at 0.3017 0.3828 0.9630; neighbours 1 Si at 1.62 Å, 1 Al at 1.90 Å
O ×1 at 0.2388 0.6517 0.8183; neighbours 1 Si at 1.58 Å, 1 Al at 1.77 Å
O ×1 at 0.8877 0.2298 0.6353; neighbours 1 Si at 1.57 Å, 1 Ca at 2.19 Å
O ×1 at 0.0827 0.3001 0.1684; neighbours 1 H at 1.02 Å, 1 Si at 1.63 Å
O ×1 at 0.1289 0.7594 0.5832; neighbours 2 Si at 1.64–1.75 Å
O ×1 at 0.4392 0.7550 0.2383; neighbours 2 Si at 1.60 Å
O ×1 at 0.7984 0.6452 0.1181; neighbours 1 O at 1.50 Å, 1 Al at 1.81 Å, 1 Ca at 2.42 Å
O ×1 at 0.0907 0.0336 0.2973; neighbours 1 H at 1.00 Å, 1 O at 1.47 Å, 1 Ca at 2.55 Å
Volume 737.5 Å³ per formula unit, formation energy -1.974 eV/atom

### CaAl2H4Si2O10
Space group P1 (No. 1), 38 atoms in the conventional cell
Cell: a = 5.467 Å, b = 5.546 Å, c = 13.772 Å, α = 89.56 °, β = 89.32 °, γ = 65.08 °
Ca ×1 at 0.1238 0.1432 0.7571; neighbours 6 O at 2.29–2.56 Å
Ca ×1 at 0.8626 0.8702 0.2546; neighbours 6 O at 2.29–2.55 Å
Al ×1 at 0.5122 0.0086 0.5095; neighbours 6 O at 1.91–1.95 Å
Al ×1 at 0.0185 0.5063 0.5100; neighbours 6 O at 1.91–2.00 Å
Al ×1 at 0.4926 0.9853 0.0101; neighbours 6 O at 1.91–1.99 Å
Al ×1 at 0.9903 0.4903 0.0098; neighbours 6 O at 1.91–1.94 Å
Si ×1 at 0.7744 0.7681 0.6568; neighbours 4 O at 1.61–1.65 Å
Si ×1 at 0.2415 0.2340 0.3613; neighbours 4 O at 1.61–1.65 Å
Si ×1 at 0.7648 0.7589 0.8614; neighbours 4 O at 1.61–1.65 Å
Si ×1 at 0.2298 0.2281 0.1572; neighbours 4 O at 1.61–1.65 Å
H ×1 at 0.4269 0.3901 0.6744; neighbours 1 O at 0.99 Å
H ×1 at 0.4407 0.5922 0.2761; neighbours 1 O at 0.96 Å
H ×1 at 0.3792 0.5623 0.7663; neighbours 1 O at 0.96 Å
H ×1 at 0.5915 0.5832 0.1782; neighbours 1 O at 0.99 Å
H ×1 at 0.4884 0.4678 0.5236; neighbours 1 O at 0.98 Å
H ×1 at 0.6282 0.6087 0.4034; neighbours 1 O at 0.96 Å
H ×1 at 0.4057 0.3741 0.9038; neighbours 1 O at 0.96 Å
H ×1 at 0.5244 0.5223 0.0258; neighbours 1 O at 0.98 Å
O ×1 at 0.8702 0.8474 0.7603; neighbours 2 Si at 1.65 Å, 1 Ca at 2.56 Å
O ×1 at 0.1467 0.1357 0.2618; neighbours 2 Si at 1.65 Å, 1 Ca at 2.55 Å
O ×1 at 0.4535 0.9126 0.6412; neighbours 1 Si at 1.61 Å, 1 Al at 1.95 Å, 1 Ca at 2.34 Å
O ×1 at 0.1123 0.5532 0.3721; neighbours 1 Si at 1.61 Å, 1 Al at 2.00 Å, 1 Ca at 2.36 Å
O ×1 at 0.4417 0.8966 0.8742; neighbours 1 Si at 1.61 Å, 1 Al at 1.99 Å, 1 Ca at 2.35 Å
O ×1 at 0.0895 0.5445 0.1402; neighbours 1 Si at 1.61 Å, 1 Al at 1.94 Å, 1 Ca at 2.32 Å
O ×1 at 0.5629 0.0882 0.3760; neighbours 1 Si at 1.61 Å, 1 Al at 1.93 Å, 1 Ca at 2.29 Å
O ×1 at 0.9153 0.4528 0.6390; neighbours 1 Si at 1.61 Å, 1 Al at 1.92 Å, 1 Ca at 2.29 Å
O ×1 at 0.5495 0.0835 0.1383; neighbours 1 Si at 1.61 Å, 1 Al at 1.92 Å, 1 Ca at 2.29 Å
O ×1 at 0.9064 0.4420 0.8775; neighbours 1 Si at 1.61 Å, 1 Al at 1.93 Å, 1 Ca at 2.29 Å
O ×1 at 0.8763 0.8668 0.5584; neighbours 1 Si at 1.64 Å, 2 Al at 1.93 Å
O ×1 at 0.1434 0.1492 0.4630; neighbours 1 Si at 1.63 Å, 2 Al at 1.92–1.94 Å
O ×1 at 0.8566 0.8530 0.9612; neighbours 1 Si at 1.63 Å, 2 Al at 1.92–1.94 Å
O ×1 at 0.1265 0.1311 0.0602; neighbours 1 Si at 1.64 Å, 2 Al at 1.94 Å
O ×1 at 0.3861 0.3714 0.5491; neighbours 1 H at 0.98 Å, 2 Al at 1.91 Å
O ×1 at 0.6463 0.6376 0.4711; neighbours 1 H at 0.96 Å, 2 Al at 1.93 Å
O ×1 at 0.3670 0.3527 0.9707; neighbours 1 H at 0.96 Å, 2 Al at 1.93 Å
O ×1 at 0.6210 0.6226 0.0509; neighbours 1 H at 0.98 Å, 2 Al at 1.91 Å
O ×1 at 0.4255 0.3827 0.7462; neighbours 2 H at 0.96–0.99 Å, 1 Ca at 2.52 Å
O ×1 at 0.6080 0.5828 0.2495; neighbours 2 H at 0.96–0.99 Å, 1 Ca at 2.52 Å
Volume 189.4 Å³ per formula unit, formation energy -2.550 eV/atom

### CaAl2H4Si2O10
Space group Cmcm (No. 63), 76 atoms in the conventional cell
Cell: a = 5.803 Å, b = 8.788 Å, c = 13.093 Å
Ca ×4 at 0.0000 0.8345 0.7500; neighbours 8 O at 2.37–2.97 Å
Al ×8 at 0.7500 0.7500 0.0000; neighbours 6 O at 1.86–1.94 Å
Si ×8 at 0.0000 0.4827 0.8673; neighbours 4 O at 1.61–1.65 Å
H ×8 at 0.0000 0.1654 0.8117; neighbours 1 O at 0.97 Å
H ×8 at 0.0000 0.0346 0.9357; neighbours 1 O at 0.96 Å
O ×4 at 0.0000 0.5505 0.7500; neighbours 2 Si at 1.65 Å, 1 Ca at 2.50 Å
O ×16 at 0.7294 0.8818 0.8844; neighbours 1 Si at 1.61 Å, 1 Al at 1.91 Å, 1 Ca at 2.39 Å
O ×8 at 0.0000 0.6397 0.9351; neighbours 1 Si at 1.64 Å, 2 Al at 1.94 Å, 1 Ca at 2.97 Å
O ×8 at 0.0000 0.1426 0.9481; neighbours 1 H at 0.96 Å, 2 Al at 1.86 Å
O ×4 at 0.0000 0.1045 0.7500; neighbours 2 H at 0.97 Å, 1 Ca at 2.37 Å
Volume 166.9 Å³ per formula unit, formation energy -2.700 eV/atom

### Ca2Al4H18Si4O25
Space group P1 (No. 1), 106 atoms in the conventional cell
Cell: a = 9.924 Å, b = 10.513 Å, c = 10.776 Å, α = 83.75 °, β = 82.59 °, γ = 89.08 °
Ca: neighbours 6 to 7 O at 2.25–2.78 Å
Al: neighbours 3 to 5 O at 1.67–2.07 Å
Si: neighbours 3 to 4 O at 1.56–1.71 Å, 0 to 1 H at 1.46 Å
H: neighbours 0 to 1 O at 0.96–1.04 Å, 0 to 1 Si at 1.46 Å, 0 to 1 H at 0.74 Å
O: neighbours 0 to 2 H at 0.96–1.04 Å, 0 to 1 O at 1.44–1.54 Å, 0 to 2 Al at 1.67–2.07 Å, 0 to 2 Ca at 2.25–2.78 Å, 0 to 1 Si at 1.56–1.71 Å
Volume 554.1 Å³ per formula unit, formation energy -1.996 eV/atom

### CaAl2H4Si2O10
Space group Pna2_1 (No. 33), 76 atoms in the conventional cell
Cell: a = 13.040 Å, b = 8.730 Å, c = 5.845 Å
Ca ×4 at 0.7484 0.5812 0.2349; neighbours 8 O at 2.34–2.99 Å
Al ×4 at 0.0010 0.0002 0.4968; neighbours 6 O at 1.87–1.98 Å
Al ×4 at 0.5017 0.9968 0.0031; neighbours 6 O at 1.86–1.95 Å
Si ×4 at 0.6345 0.2270 0.2510; neighbours 4 O at 1.61–1.65 Å
Si ×4 at 0.3684 0.2706 0.2478; neighbours 4 O at 1.61–1.65 Å
H ×4 at 0.6031 0.8270 0.2732; neighbours 1 O at 0.96 Å
H ×4 at 0.9733 0.7821 0.2471; neighbours 1 O at 0.98 Å
H ×4 at 0.7196 0.9442 0.1832; neighbours 1 O at 0.97 Å
H ×4 at 0.8271 0.8798 0.2555; neighbours 1 O at 1.00 Å
O ×4 at 0.8747 0.6151 0.5307; neighbours 1 Si at 1.62 Å, 1 Al at 1.92 Å, 1 Ca at 2.41 Å
O ×4 at 0.2481 0.1389 0.7648; neighbours 2 H at 0.97–1.00 Å, 1 Ca at 2.45 Å
O ×4 at 0.5392 0.8806 0.2585; neighbours 1 H at 0.96 Å, 2 Al at 1.86 Å
O ×4 at 0.7488 0.7999 0.7584; neighbours 2 Si at 1.65 Å, 1 Ca at 2.46 Å
O ×4 at 0.8818 0.1276 0.0194; neighbours 1 Si at 1.61 Å, 1 Al at 1.90 Å, 1 Ca at 2.41 Å
O ×4 at 0.3859 0.3705 0.4757; neighbours 1 Si at 1.61 Å, 1 Al at 1.88 Å, 1 Ca at 2.35 Å
O ×4 at 0.1168 0.3735 0.4783; neighbours 1 Si at 1.61 Å, 1 Al at 1.89 Å, 1 Ca at 2.34 Å
O ×4 at 0.5626 0.8865 0.7475; neighbours 1 Si at 1.64 Å, 2 Al at 1.94 Å, 1 Ca at 2.99 Å
O ×4 at 0.9345 0.8840 0.7432; neighbours 1 Si at 1.64 Å, 2 Al at 1.96–1.98 Å, 1 Ca at 2.94 Å
O ×4 at 0.5504 0.3888 0.7484; neighbours 1 H at 0.98 Å, 2 Al at 1.87 Å
Volume 166.3 Å³ per formula unit, formation energy -2.702 eV/atom

### Ca2Al4H14Si8O31
Space group P1 (No. 1), 59 atoms in the conventional cell
Cell: a = 8.853 Å, b = 9.536 Å, c = 9.674 Å, α = 70.22 °, β = 88.96 °, γ = 88.06 °
Ca ×1 at 0.8260 0.2369 0.9086; neighbours 8 O at 2.31–2.94 Å
Ca ×1 at 0.1542 0.8365 0.9395; neighbours 6 O at 2.21–2.59 Å
Al ×1 at 0.4903 0.0966 0.7174; neighbours 4 O at 1.68–1.82 Å
Al ×1 at 0.7062 0.5509 0.6829; neighbours 5 O at 1.76–1.98 Å
Al ×1 at 0.7026 0.7898 0.3479; neighbours 4 O at 1.71–1.79 Å
Al ×1 at 0.3231 0.4234 0.2242; neighbours 3 O at 1.71–1.86 Å
Si ×1 at 0.2194 0.4655 0.9835; neighbours 3 O at 1.56–1.76 Å
Si ×1 at 0.5826 0.6532 0.1267; neighbours 4 O at 1.57–1.72 Å, 1 Si at 2.54 Å
Si ×1 at 0.1803 0.6392 0.3797; neighbours 1 H at 1.46 Å, 3 O at 1.58–1.69 Å
Si ×1 at 0.4362 0.7313 0.5467; neighbours 1 H at 1.46 Å, 3 O at 1.61–1.64 Å
Si ×1 at 0.5784 0.2214 0.3977; neighbours 1 H at 1.46 Å, 3 O at 1.60–1.66 Å
Si ×1 at 0.7745 0.4315 0.4868; neighbours 4 O at 1.60–1.65 Å
Si ×1 at 0.3768 0.1851 0.9202; neighbours 5 O at 1.61–1.91 Å
Si ×1 at 0.7540 0.6248 0.9235; neighbours 5 O at 1.62–1.83 Å, 1 Si at 2.54 Å
H ×1 at 0.8808 0.9615 0.9223; neighbours 1 O at 0.97 Å
H ×1 at 0.5133 0.8077 0.8785; neighbours 1 O at 1.02 Å
H ×1 at 0.4023 0.4484 0.8117; neighbours 1 O at 0.99 Å
H ×1 at 0.1000 0.4210 0.3861; neighbours 1 O at 1.00 Å
H ×1 at 0.6950 0.1773 0.3100; neighbours 1 Si at 1.46 Å
H ×1 at 0.0621 0.6218 0.4909; neighbours 1 Si at 1.46 Å
H ×1 at 0.3371 0.8113 0.6191; neighbours 1 Si at 1.46 Å
H ×1 at 0.9127 0.9964 0.1147; neighbours 1 O at 1.00 Å
H ×1 at 0.2923 0.0452 0.1390; neighbours 1 O at 0.96 Å
H ×1 at 0.0247 0.8036 0.2477; neighbours 1 O at 1.00 Å
H ×1 at 0.8911 0.3812 0.3070; neighbours 1 O at 0.97 Å
H ×1 at 0.7410 0.8203 0.6692; neighbours 1 O at 0.96 Å
H ×1 at 0.9086 0.6814 0.0580; neighbours 1 O at 0.97 Å
H ×1 at 0.0794 0.1993 0.1112; neighbours 1 O at 0.98 Å
O ×1 at 0.3346 0.6863 0.4283; neighbours 2 Si at 1.58–1.64 Å
O ×1 at 0.3561 0.3790 0.9021; neighbours 1 H at 0.99 Å, 2 Si at 1.76–1.80 Å
O ×1 at 0.5887 0.7268 0.9379; neighbours 1 H at 1.02 Å, 2 Si at 1.72–1.76 Å
O ×1 at 0.7413 0.4775 0.8778; neighbours 1 Si at 1.62 Å, 1 Al at 1.80 Å, 1 Ca at 2.31 Å
O ×1 at 0.5664 0.1702 0.9513; neighbours 1 O at 1.50 Å, 1 Si at 1.70 Å, 1 Ca at 2.40 Å
O ×1 at 0.5684 0.0959 0.5578; neighbours 1 Si at 1.61 Å, 1 Al at 1.68 Å
O ×1 at 0.7871 0.3765 0.6626; neighbours 1 Si at 1.61 Å, 1 Al at 1.86 Å, 1 Ca at 2.33 Å
O ×1 at 0.3581 0.2220 0.7457; neighbours 1 Si at 1.61 Å, 1 Al at 1.73 Å
O ×1 at 0.9060 0.7101 0.9522; neighbours 1 H at 0.97 Å, 1 Si at 1.67 Å, 1 Ca at 2.52 Å
O ×1 at 0.3604 0.9773 0.9533; neighbours 1 O at 1.51 Å, 1 Si at 1.91 Å, 1 Ca at 2.33 Å
O ×1 at 0.3951 0.9290 0.8229; neighbours 1 O at 1.51 Å, 1 Al at 1.81 Å, 1 Ca at 2.44 Å
O ×1 at 0.7673 0.7180 0.7242; neighbours 1 H at 0.96 Å, 1 Si at 1.83 Å, 1 Al at 1.87 Å
O ×1 at 0.1990 0.4703 0.3603; neighbours 1 H at 1.00 Å, 1 Si at 1.69 Å, 1 Al at 1.86 Å
O ×1 at 0.5090 0.5795 0.6637; neighbours 1 Si at 1.63 Å, 1 Al at 1.76 Å
O ×1 at 0.9642 0.0122 0.9455; neighbours 1 H at 0.97 Å, 2 Ca at 2.35 Å
O ×1 at 0.4196 0.2613 0.3157; neighbours 1 Si at 1.60 Å, 1 Al at 1.71 Å
O ×1 at 0.7567 0.6083 0.4714; neighbours 1 Si at 1.64 Å, 2 Al at 1.79–1.98 Å
O ×1 at 0.9219 0.3929 0.3980; neighbours 1 H at 0.97 Å, 1 Si at 1.65 Å
O ×1 at 0.8841 0.8687 0.3158; neighbours 1 O at 1.46 Å, 1 Al at 1.77 Å
O ×1 at 0.8717 0.0168 0.2033; neighbours 1 H at 1.00 Å, 1 O at 1.46 Å, 1 Ca at 2.94 Å
O ×1 at 0.0616 0.3803 0.9498; neighbours 1 O at 1.47 Å, 1 Si at 1.73 Å, 1 Ca at 2.64 Å
O ×1 at 0.4229 0.5866 0.1793; neighbours 1 Si at 1.57 Å, 1 Al at 1.74 Å
O ×1 at 0.1163 0.7526 0.2213; neighbours 1 H at 1.00 Å, 1 Si at 1.65 Å, 1 Ca at 2.59 Å
O ×1 at 0.5678 0.8374 0.4558; neighbours 1 Si at 1.61 Å, 1 Al at 1.72 Å
O ×1 at 0.6331 0.7761 0.1899; neighbours 1 Si at 1.57 Å, 1 Al at 1.71 Å
O ×1 at 0.2158 0.6341 0.8866; neighbours 1 Si at 1.56 Å, 1 Ca at 2.21 Å
O ×1 at 0.2753 0.1459 0.0736; neighbours 1 H at 0.96 Å, 1 Si at 1.66 Å
O ×1 at 0.7207 0.5421 0.1113; neighbours 2 Si at 1.63–1.74 Å
O ×1 at 0.6319 0.3758 0.4232; neighbours 2 Si at 1.60–1.66 Å
O ×1 at 0.6350 0.1001 0.8470; neighbours 1 O at 1.50 Å, 1 Al at 1.82 Å, 1 Ca at 2.37 Å
O ×1 at 0.0001 0.2776 0.0869; neighbours 1 H at 0.98 Å, 1 O at 1.47 Å, 1 Ca at 2.47 Å
Volume 768.1 Å³ per formula unit, formation energy -2.018 eV/atom